# Relaxed crystal structures (computed, machine-learned potential, ±0.05 eV/atom)

Na2Sn2O3
Space group I2_13 (No. 199), 28 atoms in the conventional cell
Cell: a = 7.705 Å
Na ×8 at 0.9741 0.4741 0.0259; neighbours 6 O at 2.54–2.70 Å
Sn ×8 at 0.2648 0.7352 0.2352; neighbours 3 O at 2.06 Å
O ×12 at 0.5000 0.7500 0.7944; neighbours 2 Sn at 2.06 Å, 4 Na at 2.54–2.70 Å
Volume 114.4 Å³ per formula unit, formation energy -1.588 eV/atom
Same arrangement of atoms: K2Pb2O3, Rb2Pb2O3

GdB2
Space group P6/mmm (No. 191), 3 atoms in the conventional cell
Cell: a = 3.300 Å, c = 3.929 Å
Gd ×1 at 0.0000 0.0000 0.0000; neighbours 12 B at 2.74 Å, 8 Gd at 3.30–3.93 Å
B ×2 at 0.6667 0.3333 0.5000; neighbours 3 B at 1.91 Å, 6 Gd at 2.74 Å
Volume 37.1 Å³ per formula unit, formation energy -0.551 eV/atom
Same arrangement of atoms: MgB2, BaSi2, YB2, HoB2

PmRh2Bi
Space group Fm-3m (No. 225), 16 atoms in the conventional cell
Cell: a = 6.741 Å
Pm ×4 at 0.5000 0.5000 0.0000; neighbours 8 Rh at 2.92 Å, 6 Bi at 3.37 Å, 12 Pm at 4.77 Å
Bi ×4 at 0.0000 0.5000 0.0000; neighbours 8 Rh at 2.92 Å, 6 Pm at 3.37 Å
Rh ×8 at 0.7500 0.2500 0.7500; neighbours 4 Bi at 2.92 Å, 4 Pm at 2.92 Å, 6 Rh at 3.37 Å
Volume 76.6 Å³ per formula unit, formation energy -0.543 eV/atom
Same arrangement of atoms: SmYRh2, YLuRh2, CaPrRh2, HfCu2Al

EuNb2O6
Space group P2_1/c (No. 14), 36 atoms in the conventional cell
Cell: a = 7.686 Å, b = 5.538 Å, c = 10.989 Å, β = 90.35 °
Eu ×4 at 0.7500 0.0355 0.0412; neighbours 8 O at 2.51–2.64 Å
Nb ×4 at 0.5138 0.5272 0.1436; neighbours 6 O at 1.86–2.15 Å
Nb ×4 at 0.0252 0.9634 0.6420; neighbours 6 O at 1.85–2.15 Å
O ×4 at 0.5349 0.7207 0.9744; neighbours 2 Nb at 1.92–2.15 Å, 2 Eu at 2.51–2.58 Å
O ×4 at 0.9655 0.7785 0.4747; neighbours 2 Nb at 1.92–2.15 Å, 2 Eu at 2.51–2.57 Å
O ×4 at 0.5498 0.8668 0.2115; neighbours 2 Nb at 1.89–2.04 Å, 1 Eu at 2.60 Å
O ×4 at 0.9477 0.6389 0.7126; neighbours 2 Nb at 1.88–2.05 Å, 1 Eu at 2.60 Å
O ×4 at 0.7515 0.4652 0.1461; neighbours 2 Nb at 1.86–2.14 Å, 1 Eu at 2.64 Å
O ×4 at 0.2524 0.6447 0.1277; neighbours 2 Nb at 1.85–2.12 Å, 1 Eu at 2.57 Å
Volume 116.9 Å³ per formula unit, formation energy -3.105 eV/atom

Li3CoNi2O6
Space group C2/m (No. 12), 24 atoms in the conventional cell
Cell: a = 5.002 Å, b = 2.775 Å, c = 14.044 Å, β = 91.83 °
Li ×4 at 0.3379 0.0000 0.6651; neighbours 6 O at 2.06–2.17 Å
Li ×2 at 0.5000 0.5000 0.0000; neighbours 6 O at 2.08 Å
Co ×2 at 0.5000 0.5000 0.5000; neighbours 6 O at 1.91–1.94 Å
Ni ×4 at 0.1703 0.5000 0.8323; neighbours 6 O at 1.89–2.09 Å
O ×4 at 0.1760 0.5000 0.5718; neighbours 3 Co at 1.91–1.94 Å, 3 Li at 2.06–2.17 Å
O ×4 at 0.3183 0.0000 0.9083; neighbours 3 Ni at 1.89–2.09 Å, 3 Li at 2.08 Å
O ×4 at 0.4775 0.5000 0.2439; neighbours 3 Ni at 1.89–2.09 Å, 3 Li at 2.06–2.08 Å
Volume 97.4 Å³ per formula unit, formation energy -1.621 eV/atom

MgMn6O4F8
Space group P1 (No. 1), 19 atoms in the conventional cell
Cell: a = 5.499 Å, b = 6.015 Å, c = 7.938 Å, α = 96.88 °, β = 107.31 °, γ = 90.60 °
Mg ×1 at 0.6484 0.1532 0.6625; neighbours 4 F at 1.97–2.06 Å, 2 O at 1.98–2.01 Å
Mn ×1 at 0.6065 0.3224 0.0381; neighbours 3 O at 1.98–2.19 Å, 2 F at 2.04–2.46 Å
Mn ×1 at 0.6349 0.8372 0.2787; neighbours 3 O at 1.77–2.00 Å, 1 F at 1.94 Å
Mn ×1 at 0.1544 0.4071 0.6724; neighbours 1 O at 2.03 Å, 5 F at 2.09–2.24 Å
Mn ×1 at 0.3510 0.3461 0.3166; neighbours 2 O at 1.84–1.92 Å, 4 F at 1.93–2.34 Å
Mn ×1 at 0.6423 0.6696 0.6856; neighbours 2 O at 2.02 Å, 4 F at 2.12–2.28 Å
Mn ×1 at 0.0742 0.9623 0.0121; neighbours 5 F at 2.07–2.39 Å, 1 O at 2.15 Å
O ×1 at 0.4438 0.0959 0.1775; neighbours 4 Mn at 1.92–2.19 Å
O ×1 at 0.4739 0.5477 0.2020; neighbours 3 Mn at 1.84–2.06 Å
O ×1 at 0.6825 0.8770 0.5106; neighbours 2 Mn at 1.77–2.03 Å, 1 Mg at 1.98 Å
O ×1 at 0.5343 0.4160 0.7976; neighbours 3 Mn at 1.98–2.03 Å, 1 Mg at 2.01 Å
F ×1 at 0.7551 0.3722 0.5270; neighbours 1 Mg at 1.98 Å, 3 Mn at 2.15–2.34 Å
F ×1 at 0.0445 0.6866 0.8198; neighbours 3 Mn at 2.09–2.15 Å
F ×1 at 0.0263 0.1747 0.8064; neighbours 1 Mg at 2.05 Å, 2 Mn at 2.09–2.15 Å
F ×1 at 0.2874 0.1614 0.4867; neighbours 2 Mn at 1.95–2.24 Å, 1 Mg at 2.06 Å
F ×1 at 0.8751 0.7893 0.1429; neighbours 2 Mn at 1.94–2.07 Å
F ×1 at 0.2588 0.5753 0.4759; neighbours 3 Mn at 1.93–2.28 Å
F ×1 at 0.6321 0.9727 0.8498; neighbours 1 Mg at 1.97 Å, 3 Mn at 2.12–2.46 Å
F ×1 at 0.9773 0.2580 0.1545; neighbours 3 Mn at 2.04–2.15 Å
Volume 248.6 Å³ per formula unit, formation energy -2.607 eV/atom

CsPtBr3
Space group Pnma (No. 62), 20 atoms in the conventional cell
Cell: a = 16.251 Å, b = 4.693 Å, c = 8.727 Å
Cs ×4 at 0.3856 0.7500 0.7359; neighbours 10 Br at 3.52–4.38 Å
Pt ×4 at 0.1549 0.2500 0.6631; neighbours 4 Br at 2.42–2.46 Å
Br ×4 at 0.2775 0.2500 0.5028; neighbours 1 Pt at 2.43 Å, 3 Cs at 3.53–3.57 Å
Br ×4 at 0.0415 0.2500 0.8434; neighbours 1 Pt at 2.42 Å, 3 Cs at 3.52–3.62 Å
Br ×4 at 0.1265 0.7500 0.5972; neighbours 2 Pt at 2.46 Å, 4 Cs at 3.94–4.38 Å
Volume 166.4 Å³ per formula unit, formation energy -0.872 eV/atom

CoN5S2ClO4
Space group P2_1/c (No. 14), 52 atoms in the conventional cell
Cell: a = 7.533 Å, b = 8.239 Å, c = 12.343 Å, β = 100.45 °
Co ×4 at 0.6320 0.2824 0.7070; neighbours 5 N at 1.62–2.14 Å, 1 O at 2.08 Å, 1 Cl at 2.47 Å
S ×4 at 0.8098 0.5752 0.6385; neighbours 1 O at 1.57 Å, 2 N at 1.76–1.78 Å
S ×4 at 0.8048 0.8133 0.9150; neighbours 4 O at 1.43–1.74 Å
N ×4 at 0.6920 0.0996 0.6808; neighbours 1 Co at 1.62 Å
N ×4 at 0.8722 0.3278 0.7958; neighbours 1 Cl at 1.57 Å, 1 Co at 1.97 Å
N ×4 at 0.5702 0.1578 0.3534; neighbours 1 Cl at 1.54 Å, 1 Co at 2.01 Å
N ×4 at 0.5869 0.5287 0.6531; neighbours 1 N at 1.32 Å, 1 S at 1.76 Å, 1 Co at 2.14 Å
N ×4 at 0.6450 0.0726 0.0846; neighbours 1 N at 1.32 Å, 1 S at 1.78 Å, 1 Co at 1.94 Å
Cl ×4 at 0.2255 0.8634 0.6049; neighbours 2 N at 1.54–1.57 Å, 1 Co at 2.47 Å
O ×4 at 0.8219 0.9849 0.9056; neighbours 1 S at 1.43 Å
O ×4 at 0.9594 0.7150 0.9115; neighbours 1 S at 1.43 Å
O ×4 at 0.6388 0.7598 0.3584; neighbours 1 S at 1.45 Å, 1 Co at 2.08 Å
O ×4 at 0.2241 0.2144 0.9493; neighbours 2 S at 1.57–1.74 Å
Volume 188.3 Å³ per formula unit, formation energy 0.538 eV/atom